A3X, space group Pnma: distance from A to its nearest neighbours in Å (calculated, from a machine-learned potential)

| A \ X | Co | Rh | Ir |
| --- | --- | --- | --- |
| Sm | 2.69 | 2.80 | 2.80 |
| Tb | 2.67 | 2.76 | 2.76 |
| Dy | 2.65 | 2.74 | 2.75 |
| Ho | 2.64 |  | 2.73 |
| Er | 2.64 | 2.72 | 2.73 |
| Lu | 2.62 |  | 2.70 |